# Relaxed crystal structures (computed, ±5 kJ/mol per atom)

Ni6SiSe2
Space group I4mm (No. 107), 18 atoms in the conventional cell
Cell: a = 3.561 Å, c = 18.359 Å
Si ×2; neighbours 12 Ni at 2.44–2.52 Å
Ni ×2; neighbours 8 Ni at 2.46 Å, 4 Si at 2.52 Å
Ni ×4; neighbours 2 Se at 2.32 Å, 2 Ni at 2.46 Å, 2 Si at 2.48 Å
Ni ×4; neighbours 2 Se at 2.43 Å, 2 Si at 2.44 Å, 2 Ni at 2.46 Å
Ni ×2; neighbours 5 Se at 2.30–2.54 Å
Se ×2; neighbours 5 Ni at 2.30–2.32 Å
Se ×2; neighbours 8 Ni at 2.43–2.54 Å
Volume 116.4 Å³ per formula unit, formation energy -340 kJ/mol

---

Cu2H26C6N12S7O5
Space group P-1 (No. 2), 116 atoms in the conventional cell
Cell: a = 11.028 Å, b = 11.106 Å, c = 12.069 Å, α = 64.60 °, β = 76.57 °, γ = 66.38 °
Cu ×2; neighbours 4 S at 2.28–2.43 Å
Cu ×2; neighbours 4 S at 2.29–2.37 Å
H ×2; neighbours 1 N at 1.01 Å
H ×2; neighbours 1 N at 1.01 Å
H ×2; neighbours 1 N at 1.02 Å
H ×2; neighbours 1 N at 1.02 Å
H ×2; neighbours 1 N at 1.01 Å
H ×2; neighbours 1 N at 1.02 Å
H ×2; neighbours 1 O at 0.98 Å
H ×2; neighbours 1 N at 1.02 Å
H ×2; neighbours 1 N at 1.01 Å
H ×2; neighbours 1 N at 1.01 Å
H ×2; neighbours 1 N at 1.01 Å
H ×2; neighbours 1 N at 1.01 Å
H ×2; neighbours 1 N at 1.01 Å
H ×2; neighbours 1 N at 1.02 Å
H ×2; neighbours 1 N at 1.02 Å
H ×2; neighbours 1 O at 0.97 Å
H ×2; neighbours 1 N at 1.02 Å
H ×2; neighbours 1 N at 1.01 Å
H ×2; neighbours 1 N at 1.01 Å
H ×2; neighbours 1 N at 1.01 Å
H ×2; neighbours 1 N at 1.01 Å
H ×2; neighbours 1 N at 1.01 Å
H ×2; neighbours 1 N at 1.02 Å
H ×2; neighbours 1 N at 1.01 Å
H ×2; neighbours 1 N at 1.02 Å
H ×2; neighbours 1 N at 1.01 Å
C ×2; neighbours 2 N at 1.33 Å, 1 S at 1.72 Å
C ×2; neighbours 2 N at 1.32 Å, 1 S at 1.74 Å
C ×2; neighbours 2 N at 1.32–1.34 Å, 1 S at 1.72 Å
C ×2; neighbours 2 N at 1.32 Å, 1 S at 1.74 Å
C ×2; neighbours 2 N at 1.32 Å, 1 S at 1.72 Å
C ×2; neighbours 2 N at 1.33 Å, 1 S at 1.70 Å
S ×2; neighbours 1 C at 1.72 Å, 1 Cu at 2.28 Å
S ×2; neighbours 1 C at 1.70 Å, 1 Cu at 2.29 Å
S ×2; neighbours 1 C at 1.74 Å, 2 Cu at 2.35–2.43 Å
S ×2; neighbours 1 C at 1.72 Å, 1 Cu at 2.29 Å
S ×2; neighbours 1 C at 1.72 Å, 1 Cu at 2.37 Å
S ×2; neighbours 1 C at 1.74 Å, 2 Cu at 2.33 Å
S ×2; neighbours 4 O at 1.47–1.49 Å
N ×2; neighbours 2 H at 1.01–1.02 Å, 1 C at 1.33 Å
N ×2; neighbours 2 H at 1.01 Å, 1 C at 1.33 Å
N ×2; neighbours 2 H at 1.01 Å, 1 C at 1.32 Å
N ×2; neighbours 2 H at 1.01 Å, 1 C at 1.32 Å
N ×2; neighbours 2 H at 1.01 Å, 1 C at 1.34 Å
N ×2; neighbours 2 H at 1.01 Å, 1 C at 1.32 Å
N ×2; neighbours 2 H at 1.01 Å, 1 C at 1.32 Å
N ×2; neighbours 2 H at 1.01 Å, 1 C at 1.32 Å
N ×2; neighbours 2 H at 1.01 Å, 1 C at 1.33 Å
N ×2; neighbours 2 H at 1.01 Å, 1 C at 1.32 Å
N ×2; neighbours 2 H at 1.01 Å, 1 C at 1.33 Å
N ×2; neighbours 2 H at 1.01 Å, 1 C at 1.33 Å
O ×2; neighbours 1 S at 1.49 Å
O ×2; neighbours 1 S at 1.47 Å
O ×2; neighbours 1 S at 1.48 Å
O ×2; neighbours 1 S at 1.47 Å
O ×2; neighbours 2 H at 0.97 Å
Volume 610.1 Å³ per formula unit, formation energy -2213 kJ/mol

---

Ga2O3
Space group Pmma (No. 51), 10 atoms in the conventional cell
Cell: a = 7.474 Å, b = 2.962 Å, c = 4.648 Å
Ga ×2; neighbours 4 O at 1.85 Å
Ga ×2; neighbours 6 O at 1.93–2.19 Å
O ×4; neighbours 3 Ga at 1.85–1.93 Å
O ×2; neighbours 4 Ga at 1.86–2.19 Å
Volume 51.4 Å³ per formula unit, formation energy -1066 kJ/mol

---

LuSb2
Space group I4/mmm (No. 139), 6 atoms in the conventional cell
Cell: a = 3.293 Å, c = 14.929 Å
Lu ×2; neighbours 8 Sb at 3.19 Å, 8 Lu at 3.29–4.66 Å
Sb ×4; neighbours 4 Lu at 3.19 Å, 4 Sb at 3.29 Å
Volume 81.0 Å³ per formula unit, formation energy -123 kJ/mol

---

NaSrAu2
Space group Fm-3m (No. 225), 16 atoms in the conventional cell
Cell: a = 7.310 Å
Na ×4; neighbours 8 Au at 3.17 Å, 6 Sr at 3.66 Å
Sr ×4; neighbours 8 Au at 3.17 Å, 6 Na at 3.66 Å
Au ×8; neighbours 4 Na at 3.17 Å, 4 Sr at 3.17 Å
Volume 97.7 Å³ per formula unit, formation energy -158 kJ/mol

---

NiSiN2
Space group Pbca (No. 61), 64 atoms in the conventional cell
Cell: a = 4.973 Å, b = 10.063 Å, c = 12.938 Å
Si ×8; neighbours 4 N at 1.72–1.74 Å
Si ×8; neighbours 4 N at 1.73–1.76 Å
Ni ×8; neighbours 4 N at 1.98–2.08 Å
Ni ×8; neighbours 4 N at 2.05–2.09 Å
N ×8; neighbours 2 Si at 1.73 Å, 2 Ni at 1.99–2.09 Å
N ×8; neighbours 2 Si at 1.73 Å, 2 Ni at 2.07 Å
N ×8; neighbours 2 Si at 1.74–1.76 Å, 2 Ni at 1.98–2.08 Å
N ×8; neighbours 2 Si at 1.72–1.74 Å, 2 Ni at 2.05 Å
Volume 40.5 Å³ per formula unit, formation energy -206 kJ/mol